Lowest-energy products of mixtures of solids, 0 K (computed, machine-learned potential)

PdTe2 + As2Te3: no products of lower energy found
PtSe2 + CaSe: no products of lower energy found
Gd2O3 + Ag: no products of lower energy found
PI3 + CdI2: no products of lower energy found

---

5 IrBr3 + 3 Pa = 5 Ir + 3 PaBr5   -471 ± 10 kcal/mol
K2Se + Tb2Se3: no products of lower energy found
ZnF2 + Ru: no products of lower energy found
MoCl4 + TcCl4: no products of lower energy found
WSe2 + NiSe: no products of lower energy found
WBr6 + PbBr2: no products of lower energy found

---

YBr3 + GaBr3: no products of lower energy found
Dy2S3 + B2S3: no products of lower energy found
YF3 + Mn: no products of lower energy found
SmF3 + CdF2: no products of lower energy found